Relaxed crystal structures (calculated, from a machine-learned potential, ±0.05 eV/atom)

BaMgCu2YO5
Space group Cm (No. 8), 20 atoms in the conventional cell
Cell: a = 18.217 Å, b = 3.934 Å, c = 3.696 Å, β = 95.21 °
Ba ×2 at 0.3632 0.5000 0.8847; neighbours 9 O at 2.68–3.25 Å
Y ×2 at 0.5629 0.5000 0.9714; neighbours 6 O at 2.22–2.36 Å
Mg ×2 at 0.7384 0.5000 0.2479; neighbours 4 O at 1.96–2.07 Å
Cu ×2 at 0.6660 0.0000 0.5955; neighbours 4 O at 2.04–2.22 Å
Cu ×2 at 0.4713 0.0000 0.4313; neighbours 5 O at 1.95–2.30 Å
O ×2 at 0.7257 0.0000 0.0969; neighbours 2 Mg at 2.05 Å, 2 Cu at 2.06–2.22 Å, 1 Ba at 2.69 Å
O ×2 at 0.6411 0.5000 0.4990; neighbours 2 Cu at 2.04 Å, 1 Mg at 2.07 Å, 2 Y at 2.31–2.35 Å
O ×2 at 0.5059 0.0000 0.9474; neighbours 2 Cu at 1.95 Å, 2 Y at 2.22 Å, 2 Ba at 3.25 Å
O ×2 at 0.4822 0.5000 0.4333; neighbours 2 Cu at 1.98 Å, 2 Y at 2.35 Å, 2 Ba at 2.83–2.85 Å
O ×2 at 0.8443 0.5000 0.3927; neighbours 1 Mg at 1.96 Å, 1 Cu at 2.30 Å, 4 Ba at 2.68–2.76 Å
Volume 131.9 Å³ per formula unit, formation energy -2.295 eV/atom

---

ZnH8As4O16
Space group P-1 (No. 2), 29 atoms in the conventional cell
Cell: a = 5.446 Å, b = 7.504 Å, c = 7.837 Å, α = 98.14 °, β = 101.33 °, γ = 91.86 °
Zn ×1 at 0.0000 0.0000 0.0000; neighbours 6 O at 2.03–2.10 Å
As ×2 at 0.0600 0.2942 0.7472; neighbours 4 O at 1.63–1.72 Å
As ×2 at 0.4173 0.8013 0.7950; neighbours 4 O at 1.64–1.73 Å
H ×2 at 0.0063 0.5963 0.8232; neighbours 1 O at 1.01 Å
H ×2 at 0.2031 0.3918 0.5293; neighbours 1 O at 0.97 Å
H ×2 at 0.4023 0.4580 0.2795; neighbours 1 O at 0.99 Å
H ×2 at 0.4165 0.9796 0.3229; neighbours 1 O at 0.99 Å
O ×2 at 0.1498 0.7863 0.8606; neighbours 1 As at 1.64 Å, 1 Zn at 2.09 Å
O ×2 at 0.0869 0.2911 0.5321; neighbours 1 H at 0.97 Å, 1 As at 1.72 Å
O ×2 at 0.1010 0.8858 0.2314; neighbours 1 As at 1.63 Å, 1 Zn at 2.10 Å
O ×2 at 0.1040 0.5192 0.2060; neighbours 1 H at 1.01 Å, 1 As at 1.72 Å
O ×2 at 0.3596 0.3385 0.8699; neighbours 1 As at 1.72 Å
O ×2 at 0.4431 0.5966 0.6693; neighbours 1 H at 0.99 Å, 1 As at 1.73 Å
O ×2 at 0.4156 0.9581 0.6573; neighbours 1 H at 0.99 Å, 1 As at 1.70 Å
O ×2 at 0.3253 0.1542 0.0457; neighbours 1 As at 1.67 Å, 1 Zn at 2.03 Å
Volume 310.3 Å³ per formula unit, formation energy -1.153 eV/atom

---

Relaxed crystal structures (±5 kJ/mol per atom)

### LiEr4Ge4
Space group Pnma (No. 62), 36 atoms in the conventional cell
Cell: a = 7.012 Å, b = 14.506 Å, c = 7.582 Å
Li ×4 at 0.6619 0.7500 0.0239; neighbours 3 Ge at 2.64–2.77 Å, 8 Er at 3.29–3.41 Å
Er ×8 at 0.8308 0.8719 0.6759; neighbours 6 Ge at 2.81–2.98 Å, 2 Li at 3.29–3.39 Å, 8 Er at 3.54–4.05 Å
Er ×8 at 0.5119 0.4027 0.6862; neighbours 7 Ge at 2.93–3.29 Å, 2 Li at 3.35–3.41 Å, 9 Er at 3.64–4.43 Å
Ge ×4 at 0.5192 0.7500 0.5870; neighbours 1 Ge at 2.53 Å, 1 Li at 2.64 Å, 6 Er at 2.85–3.04 Å
Ge ×4 at 0.7866 0.7500 0.3630; neighbours 1 Ge at 2.53 Å, 2 Li at 2.72–2.77 Å, 6 Er at 2.95–3.07 Å
Ge ×8 at 0.6692 0.9643 0.9651; neighbours 1 Ge at 2.64 Å, 7 Er at 2.81–3.29 Å
Volume 192.8 Å³ per formula unit, formation energy -797 kJ/mol

### MgLa5Re3O16
Space group P-1 (No. 2), 25 atoms in the conventional cell
Cell: a = 5.610 Å, b = 5.611 Å, c = 10.122 Å, α = 93.55 °, β = 93.25 °, γ = 90.78 °
La ×2 at 0.5153 0.0254 0.1967; neighbours 12 O at 2.40–3.30 Å
La ×2 at 0.0326 0.5066 0.2033; neighbours 12 O at 2.42–3.22 Å
La ×1 at 0.0000 0.0000 0.5000; neighbours 10 O at 2.39–3.28 Å
Mg ×1 at 0.5000 0.5000 0.0000; neighbours 6 O at 2.05–2.10 Å
Re ×2 at 0.4442 0.4441 0.6057; neighbours 6 O at 1.90–2.06 Å, 1 Re at 2.38 Å
Re ×1 at 0.0000 0.0000 0.0000; neighbours 6 O at 1.92–2.02 Å
O ×2 at 0.3101 0.3052 0.4347; neighbours 2 Re at 1.96–2.03 Å, 3 La at 2.57–3.08 Å
O ×2 at 0.2238 0.2206 0.6759; neighbours 1 Re at 1.94 Å, 3 La at 2.39–2.44 Å
O ×2 at 0.5401 0.5419 0.8016; neighbours 1 Mg at 2.06 Å, 1 Re at 2.06 Å, 4 La at 2.42–3.22 Å
O ×2 at 0.9275 0.9269 0.8145; neighbours 1 Re at 1.92 Å, 5 La at 2.44–3.28 Å
O ×2 at 0.7025 0.2329 0.6350; neighbours 1 Re at 1.91 Å, 3 La at 2.53–2.64 Å
O ×2 at 0.2260 0.6964 0.6344; neighbours 1 Re at 1.90 Å, 3 La at 2.55–2.61 Å
O ×2 at 0.2969 0.8008 0.9991; neighbours 1 Re at 2.02 Å, 1 Mg at 2.05 Å, 4 La at 2.54–3.15 Å
O ×2 at 0.8083 0.7178 0.0352; neighbours 1 Re at 1.96 Å, 1 Mg at 2.10 Å, 4 La at 2.44–3.30 Å
Volume 317.4 Å³ per formula unit, formation energy -7015 kJ/mol

### Ca2CrNb2O8
Space group P-1 (No. 2), 26 atoms in the conventional cell
Cell: a = 5.368 Å, b = 6.462 Å, c = 9.734 Å, α = 105.72 °, β = 90.84 °, γ = 92.04 °
Ca ×2 at 0.2457 0.8852 0.4155; neighbours 8 O at 2.22–3.03 Å
Ca ×2 at 0.2541 0.4607 0.5839; neighbours 8 O at 2.22–2.90 Å
Nb ×2 at 0.2548 0.0075 0.7688; neighbours 6 O at 1.82–2.26 Å
Nb ×2 at 0.2539 0.2808 0.2282; neighbours 6 O at 1.89–2.24 Å
Cr ×2 at 0.2361 0.6553 0.0075; neighbours 5 O at 2.01–2.39 Å
O ×2 at 0.9258 0.0134 0.8563; neighbours 2 Nb at 1.97–2.05 Å, 1 Cr at 2.39 Å, 1 Ca at 3.03 Å
O ×2 at 0.5948 0.2332 0.1477; neighbours 2 Nb at 2.00–2.12 Å, 1 Cr at 2.05 Å, 1 Ca at 2.90 Å
O ×2 at 0.4556 0.2309 0.8718; neighbours 1 Nb at 1.82 Å, 1 Cr at 2.01 Å
O ×2 at 0.0938 0.4262 0.1095; neighbours 1 Nb at 1.89 Å, 2 Cr at 2.06–2.12 Å
O ×2 at 0.5088 0.8551 0.6284; neighbours 2 Nb at 2.03–2.24 Å, 4 Ca at 2.23–2.83 Å
O ×2 at 0.9945 0.2589 0.3712; neighbours 2 Nb at 2.01–2.26 Å, 4 Ca at 2.24–2.94 Å
O ×2 at 0.6616 0.4584 0.6326; neighbours 1 Nb at 1.89 Å, 3 Ca at 2.22–2.35 Å
O ×2 at 0.8333 0.8542 0.3725; neighbours 1 Nb at 1.89 Å, 3 Ca at 2.22–2.34 Å
Volume 162.4 Å³ per formula unit, formation energy -3620 kJ/mol